Relaxed crystal structure (calculated, ±0.05 eV per atom)

### Mn3Ga2N4
Space group C2/c (No. 15), 36 atoms in the conventional cell
Cell: a = 12.585 Å, b = 6.727 Å, c = 5.155 Å, β = 109.72 °
Mn ×8 at 0.5975 0.6142 0.0996; neighbours 4 N at 1.96–2.25 Å, 2 Mn at 2.54–2.78 Å
Mn ×4 at 0.5000 0.9006 0.2500; neighbours 6 N at 2.00–2.08 Å, 2 Mn at 2.54 Å
Ga ×8 at 0.8146 0.6403 0.2501; neighbours 3 N at 1.97–2.04 Å
N ×8 at 0.5878 0.6664 0.4901; neighbours 4 Mn at 1.96–2.25 Å, 1 Ga at 1.97 Å
N ×8 at 0.8976 0.5892 0.9790; neighbours 3 Mn at 2.00–2.04 Å, 2 Ga at 2.01–2.04 Å
Volume 102.7 Å³ per formula unit, formation energy -0.84 eV per formula unit